Mixtures of solids and their lowest-energy products at 0 K (calculated)

Yb2O3 + Sm2O3: no products of lower energy found

2 TbCl3 + 2 Y → Tb2Cl3 + Y2Cl3
Formation energies (kJ/mol): TbCl3 -1013; Y 0; Tb2Cl3 -1014; Y2Cl3 -1047.
ΔE = 1×(-1014) + 1×(-1047) − 2×(-1013) − 2×(0) = -35 ± 19 kJ/mol

Cr2S3 + Co: no products of lower energy found

InI3 + 3 Na → In + 3 NaI
Formation energies (kJ/mol): InI3 -224; Na 0; In 0; NaI -290.
ΔE = 1×(0) + 3×(-290) − 1×(-224) − 3×(0) = -646 ± 13 kJ/mol

HCl + SiCl4: no products of lower energy found

Ce2S3 + MnS: no products of lower energy found

---

Yb2O3 + 2 Ce = 2 Yb + Ce2O3   -6 ± 3 kcal/mol
TmCl3 + Mn: no products of lower energy found
2 H2Se + Ir = 2 H2 + IrSe2   -27 ± 9 kcal/mol
HgI2 + GaI3: no products of lower energy found
BeF2 + CeF3: no products of lower energy found
XeF2 + Ni = Xe + NiF2   -122 ± 1.8 kcal/mol
3 OsTe2 + 4 Al = 3 Os + 2 Al2Te3   -95 ± 11 kcal/mol
EuSe + MgSe: no products of lower energy found

---

Yb2O3 + Ta: no products of lower energy found
FeBr3 + ZnBr2: no products of lower energy found
2 B2O3 + 6 Mn -> Mn2B + MnB + Mn3B2O6   -168 ± 30 kJ/mol
H2S + Mn -> H2 + MnS   -163 ± 20 kJ/mol

---

Yb2O3 + Ta2O5 -> 2 YbTaO4   -1.57 ± 0.2 eV
Ho2O3 + Sm2O3: no products of lower energy found
Ho2O3 + U: no products of lower energy found
PmCl3 + Ru: no products of lower energy found
Pm2Se3 + PtSe2: no products of lower energy found
3 NbI5 + 5 La -> 3 Nb + 5 LaI3   -26.28 ± 0.5 eV
GaCl3 + UCl6: no products of lower energy found
7 HgCl2 + 21 TlCl -> 2 Tl10Hg3Cl16 + TlHgCl3   -1.19 ± 0.3 eV